## Relaxed crystal structures (computed, ±0.05 eV/atom)

### Ag20MgBi4O16
Space group P1 (No. 1), 41 atoms in the conventional cell
Cell: a = 5.851 Å, b = 8.884 Å, c = 13.267 Å, α = 84.77 °, β = 85.30 °, γ = 86.89 °
Mg ×1 at 0.2654 0.5407 0.5329
Ag ×1 at 0.7825 0.7564 0.8857
Ag ×1 at 0.2187 0.7510 0.3488
Ag ×1 at 0.0102 0.5088 0.0025
Ag ×1 at 0.5272 0.9823 0.5039
Ag ×1 at 0.9258 0.1127 0.3290
Ag ×1 at 0.5038 0.6338 0.1459
Ag ×1 at 0.1030 0.8835 0.6689
Ag ×1 at 0.5175 0.3714 0.8720
Ag ×1 at 0.5145 0.0083 0.7585
Ag ×1 at 0.1094 0.5219 0.7641
Ag ×1 at 0.5012 0.9910 0.2382
Ag ×1 at 0.9304 0.4895 0.2420
Ag ×1 at 0.5020 0.0098 0.9976
Ag ×1 at 0.8659 0.4798 0.4781
Ag ×1 at 0.7222 0.2667 0.1218
Ag ×1 at 0.7217 0.7483 0.3615
Ag ×1 at 0.2900 0.7541 0.8823
Ag ×1 at 0.2249 0.2201 0.6277
Ag ×1 at 0.2314 0.2607 0.1227
Ag ×1 at 0.7344 0.2340 0.6235
Bi ×1 at 0.4176 0.3378 0.3626
Bi ×1 at 0.0214 0.8728 0.1147
Bi ×1 at 0.6445 0.6425 0.6604
Bi ×1 at 0.9855 0.1462 0.8858
O ×1 at 0.9340 0.3923 0.8804
O ×1 at 0.6692 0.8745 0.6374
O ×1 at 0.0841 0.6305 0.1218
O ×1 at 0.3952 0.0972 0.3734
O ×1 at 0.9657 0.8904 0.2835
O ×1 at 0.4524 0.3879 0.1934
O ×1 at 0.9946 0.1432 0.0554
O ×1 at 0.4619 0.6070 0.4149
O ×1 at 0.0202 0.8856 0.9405
O ×1 at 0.4668 0.3535 0.5473
O ×1 at 0.3507 0.1508 0.8754
O ×1 at 0.2799 0.6640 0.6455
O ×1 at 0.6571 0.8620 0.1144
O ×1 at 0.7773 0.3295 0.3537
O ×1 at 0.9719 0.1016 0.7139
O ×1 at 0.5601 0.6201 0.8232
Volume 683.8 Å³ per formula unit, formation energy −0.415 eV/atom

### LaCo13
Space group Fm-3c (No. 226), 112 atoms in the conventional cell
Cell: a = 11.251 Å
La ×8 at 0.7500 0.7500 0.2500
Co ×8 at 0.0000 0.0000 0.5000
Co ×96 at 0.1177 0.8219 0.5000
Volume 178.0 Å³ per formula unit, formation energy −0.031 eV/atom

### MgLa4Ga2Fe2O12
Space group P1 (No. 1), 21 atoms in the conventional cell
Cell: a = 5.392 Å, b = 5.738 Å, c = 9.840 Å, α = 88.51 °, β = 75.52 °, γ = 88.58 °
La ×1 at 0.6286 0.4896 0.3222
La ×1 at 0.1120 0.0172 0.3083
La ×1 at 0.4807 0.4906 0.7067
La ×1 at 0.9664 0.9769 0.6921
Mg ×1 at 0.2805 0.5464 0.0903
Ga ×1 at 0.8607 0.4279 0.9275
Ga ×1 at 0.5396 0.0015 0.5046
Fe ×1 at 0.0472 0.4991 0.5085
Fe ×1 at 0.3549 0.0318 0.9245
O ×1 at 0.6415 0.0847 0.3075
O ×1 at 0.1231 0.4336 0.2819
O ×1 at 0.4107 0.9053 0.7327
O ×1 at 0.9200 0.5853 0.7525
O ×1 at 0.7871 0.7474 0.4954
O ×1 at 0.1940 0.8733 0.0907
O ×1 at 0.1945 0.3748 0.9385
O ×1 at 0.7838 0.2294 0.5401
O ×1 at 0.2920 0.2627 0.5503
O ×1 at 0.6888 0.1966 0.8642
O ×1 at 0.6467 0.5376 0.0853
O ×1 at 0.2971 0.7764 0.4762
Volume 294.6 Å³ per formula unit, formation energy −2.804 eV/atom


## Relaxed crystal structure (±5 kJ/mol per atom)

CeNiIn4
Space group Cmcm (No. 63), 24 atoms in the conventional cell
Cell: a = 4.422 Å, b = 16.734 Å, c = 7.108 Å
Ce ×4 at 0.0000 0.6169 0.7500; neighbours 13 In at 3.21–3.62 Å, 4 Ni at 3.44–3.99 Å, 2 Ce at 4.42 Å
In ×4 at 0.5000 0.5000 0.0000; neighbours 6 In at 3.10–3.17 Å, 4 Ce at 3.45 Å
In ×4 at 0.5000 0.9249 0.7500; neighbours 1 Ni at 2.52 Å, 8 In at 3.10–3.25 Å, 3 Ce at 3.21–3.62 Å
In ×8 at 0.0000 0.8116 0.9521; neighbours 3 Ni at 2.56–2.71 Å, 6 In at 2.87–3.25 Å, 3 Ce at 3.29–3.56 Å
Ni ×4 at 0.5000 0.7742 0.7500; neighbours 7 In at 2.52–2.71 Å, 4 Ce at 3.44–3.99 Å
Volume 131.5 Å³ per formula unit, formation energy -293 kJ/mol